BaMO3, M = Zr, Nb, Mo, Ru and Cd, space group Pm-3m (No. 221) (calculated, from a machine-learned potential, ±0.03 eV per atom)

- BaZrO3: a 4.183 Å, volume per formula unit 73.2 Å³, M–O distance 2.09 Å, energy of formation -18.41 eV per formula unit
- BaNbO3: a 4.080 Å, volume per formula unit 67.9 Å³, M–O distance 2.04 Å, energy of formation -15.70 eV per formula unit
- BaMoO3: a 4.026 Å, volume per formula unit 65.2 Å³, M–O distance 2.01 Å, energy of formation -13.19 eV per formula unit
- BaRuO3: a 3.989 Å, volume per formula unit 63.5 Å³, M–O distance 1.99 Å, energy of formation -9.76 eV per formula unit
- BaCdO3: a 4.207 Å, volume per formula unit 74.5 Å³, M–O distance 2.10 Å, energy of formation -7.02 eV per formula unit